Bond lengths by coordination number (calculated, from a machine-learned potential)

- Al–F: neighbours 1, average length, median 1.75 Å, average length, middle 80% 1.74–1.77 Å, crystals 4, example RbAlFe2F2
- Al–F: neighbours 2, average length, median 1.73 Å, average length, middle 80% 1.73–1.87 Å, crystals 4, example Al3H36C12N3F4
- Al–F: neighbours 4, average length, median 1.68 Å, average length, middle 80% 1.67–1.69 Å, crystals 9, example Ni3AlF15
- Al–F: neighbours 5, average length, median 1.73 Å, average length, middle 80% 1.72–1.81 Å, crystals 7, example RbAl6H20N5F24
- Al–F: neighbours 6, average length, median 1.80 Å, average length, middle 80% 1.79–1.81 Å, crystals 234, example KAlF4


Crystal structures (±0.03 eV/atom)

### Mg16Al12F
Space group Cm (No. 8), 58 atoms in the conventional cell
Cell: a = 10.595 Å, b = 14.719 Å, c = 9.030 Å, β = 125.04 °
Mg ×2 at 0.5057 0.0000 0.3124
Mg ×2 at 0.0154 0.0000 0.0276
Mg ×2 at 0.2985 0.0000 0.7093
Mg ×2 at 0.9871 0.0000 0.6620
Mg ×4 at 0.5345 0.8764 0.0192
Mg ×4 at 0.4346 0.8546 0.5913
Mg ×4 at 0.3444 0.3427 0.4120
Mg ×4 at 0.8152 0.8294 0.0065
Mg ×4 at 0.6982 0.3006 0.6915
Mg ×4 at 0.5088 0.7958 0.3205
Al ×2 at 0.8384 0.0000 0.2046
Al ×2 at 0.6393 0.0000 0.8363
Al ×4 at 0.7278 0.9058 0.6461
Al ×4 at 0.2493 0.9053 0.9913
Al ×4 at 0.0983 0.9032 0.3725
Al ×4 at 0.6728 0.3051 0.1845
Al ×4 at 0.4878 0.3055 0.8144
F ×2 at 0.5726 0.0000 0.1487
Volume 576.5 Å³ per formula unit, formation energy -0.139 eV/atom

---

### Mo2WSe2S4
Space group P3m1 (No. 156), 9 atoms in the conventional cell
Cell: a = 3.190 Å, c = 27.519 Å
Mo ×1 at 0.0000 0.0000 0.1227
Mo ×1 at 0.3333 0.6667 0.3442
W ×1 at 0.0000 0.0000 0.5741
Se ×1 at 0.3333 0.6667 0.5121
Se ×1 at 0.3333 0.6667 0.6359
S ×1 at 0.0000 0.0000 0.4005
S ×1 at 0.3333 0.6667 0.0665
S ×1 at 0.3333 0.6667 0.1791
S ×1 at 0.0000 0.0000 0.2879
Volume 242.5 Å³ per formula unit, formation energy -0.814 eV/atom

---

### Li3Ti2P3O12
Space group P1 (No. 1), 40 atoms in the conventional cell
Cell: a = 8.322 Å, b = 8.350 Å, c = 8.998 Å, α = 90.27 °, β = 117.49 °, γ = 119.77 °
Li ×1 at 0.1966 0.4262 0.3518
Li ×1 at 0.4425 0.8750 0.6776
Li ×1 at 0.1863 0.2678 0.8604
Li ×1 at 0.8019 0.7264 0.1323
Li ×1 at 0.4093 0.0738 0.1432
Li ×1 at 0.9350 0.6693 0.8595
Ti ×1 at 0.7138 0.8597 0.5634
Ti ×1 at 0.3118 0.6541 0.9582
Ti ×1 at 0.6988 0.3412 0.0416
Ti ×1 at 0.2979 0.1430 0.4338
P ×1 at 0.5026 0.5460 0.7489
P ×1 at 0.2027 0.7469 0.2536
P ×1 at 0.7895 0.0361 0.2514
P ×1 at 0.2104 0.9577 0.7557
P ×1 at 0.7910 0.2570 0.7467
P ×1 at 0.4945 0.4542 0.2394
O ×1 at 0.6472 0.8374 0.1130
O ×1 at 0.3104 0.4587 0.0817
O ×1 at 0.3892 0.3973 0.5771
O ×1 at 0.6029 0.7487 0.7267
O ×1 at 0.0215 0.1435 0.2869
O ×1 at 0.2623 0.7916 0.1123
O ×1 at 0.3990 0.8023 0.4341
O ×1 at 0.3355 0.5052 0.7974
O ×1 at 0.0323 0.5292 0.2023
O ×1 at 0.7976 0.0047 0.4209
O ×1 at 0.1121 0.8660 0.2596
O ×1 at 0.6925 0.1545 0.1874
O ×1 at 0.3012 0.8314 0.8129
O ×1 at 0.8745 0.1329 0.7375
O ×1 at 0.2146 0.9955 0.5935
O ×1 at 0.9716 0.4721 0.8110
O ×1 at 0.6638 0.4883 0.1930
O ×1 at 0.5924 0.2034 0.5674
O ×1 at 0.7083 0.2062 0.8739
O ×1 at 0.9825 0.8523 0.7278
O ×1 at 0.3869 0.2498 0.2563
O ×1 at 0.5883 0.6041 0.4015
O ×1 at 0.6959 0.5462 0.9011
O ×1 at 0.3540 0.1482 0.9073
Volume 229.4 Å³ per formula unit, formation energy -2.789 eV/atom

---

### LiCoPO4F
Space group P1 (No. 1), 16 atoms in the conventional cell
Cell: a = 5.821 Å, b = 5.867 Å, c = 6.239 Å, α = 66.10 °, β = 79.97 °, γ = 89.08 °
Li ×1 at 0.7883 0.5356 0.9841
Li ×1 at 0.2643 0.5085 0.0658
Co ×1 at 0.0474 0.0355 0.0333
Co ×1 at 0.4848 0.4675 0.6267
P ×1 at 0.5025 1.0000 0.2852
P ×1 at 0.4672 0.9574 0.6597
O ×1 at 0.1601 0.4075 0.8252
O ×1 at 0.5491 0.6906 0.7920
O ×1 at 0.3006 0.1476 0.1801
O ×1 at 0.6212 0.1534 0.6772
O ×1 at 0.9927 0.6753 0.1189
O ×1 at 0.4828 0.7317 0.3063
O ×1 at 0.2121 0.9758 0.7470
O ×1 at 0.7362 0.1460 0.1477
F ×1 at 0.9973 0.5707 0.6918
F ×1 at 0.8933 0.4969 0.3591
Volume 95.8 Å³ per formula unit, formation energy -1.644 eV/atom


Reaction energies between solids at 0 K

AlF3 + LaCl3 = AlCl3 + LaF3   1.61 ± 0.06 eV
3 SrCl2 + 2 LuN = Sr3N2 + 2 LuCl3   11.33 ± 0.4 eV
2 Nd2O3 + 3 ZrSe2 = 2 Nd2Se3 + 3 ZrO2   -5.11 ± 0.6 eV
3 CaCl2 + 2 NdI3 = 3 CaI2 + 2 NdCl3   -1.00 ± 0.12 eV
4 ScN + 3 HfTe2 = 2 Sc2Te3 + Hf3N4   -0.66 ± 0.6 eV
6 Na2Se + Zr3N4 = 4 Na3N + 3 ZrSe2   24.20 ± 0.9 eV


Lowest-energy products of mixtures of solids, 0 K

AlF3 + TlF ⟶ TlAlF4   -7 ± 1 kcal/mol
Ac2S3 + Ga2S3: no products of lower energy found
ReF7 + DyF3: no products of lower energy found
Gd2Se3 + Pr2Se3: no products of lower energy found
PmCl3 + WCl4: no products of lower energy found
CrCl3 + Rh: no products of lower energy found
SrSe + NiSe: no products of lower energy found
2 PtCl2 + Ti ⟶ 2 Pt + TiCl4   -135 ± 3 kcal/mol


Polymorphs of AlFe2O4 (±1.1 kcal/mol)

1) Fd-3m, 69.9 Å³ per formula unit, energy above the lowest 0.0 kcal/mol
   Al: 4 O at 1.79 Å
   Fe: 6 O at 2.06 Å
   O: 1 Al at 1.79 Å, 3 Fe at 2.06 Å
2) Cc, 70.4 Å³ per formula unit, energy above the lowest 14.8 kcal/mol
   Al: 6 O at 1.87–1.99 Å
   Fe: 6 O at 1.97–2.12 Å
   Fe: 5 O at 2.00–2.18 Å
   O: 1 Al at 1.88 Å, 3 Fe at 2.01–2.05 Å
   O: 1 Al at 1.87 Å, 3 Fe at 1.97–2.13 Å
   O: 2 Al at 1.89–1.94 Å, 2 Fe at 2.00–2.03 Å
   O: 2 Al at 1.96–1.99 Å, 3 Fe at 2.00–2.18 Å


Polymorphs of Al2FeO4 (±5 kJ/mol)

A) P3m1, 66.9 Å³ per formula unit, relative energy 7.5 kJ/mol; a = 5.735 Å, c = 14.094 Å
   Al: 4 to 6 O at 1.81–2.05 Å
   Fe: 4 to 6 O at 1.95–2.13 Å
   O: 2 to 4 Al at 1.81–2.05 Å, 0 to 2 Fe at 1.95–2.13 Å

B) Imma, 66.3 Å³ per formula unit, relative energy 42.8 kJ/mol; a = 5.615 Å, b = 5.783 Å, c = 8.172 Å
   Al: 4 to 6 O at 1.78–1.96 Å
   Fe: 6 O at 2.05–2.10 Å
   O: 2 to 3 Al at 1.78–1.96 Å, 1 to 2 Fe at 2.05–2.10 Å

C) Cm, 66.9 Å³ per formula unit, relative energy 11.2 kJ/mol; a = 9.924 Å, b = 5.735 Å, c = 28.212 Å, β = 90.1 °
   Al: 4 to 6 O at 1.80–2.07 Å
   Fe: 4 to 6 O at 1.94–2.12 Å
   O: 2 to 4 Al at 1.80–2.07 Å, 0 to 2 Fe at 1.94–2.12 Å

D) R3m, 66.9 Å³ per formula unit, relative energy 16.7 kJ/mol; a = 5.728 Å, c = 56.515 Å
   Al: 4 to 6 O at 1.80–2.06 Å
   Fe: 4 to 6 O at 1.94–2.11 Å
   O: 2 to 4 Al at 1.80–2.06 Å, 0 to 2 Fe at 1.94–2.11 Å

E) C2/m, 66.9 Å³ per formula unit, relative energy 3.8 kJ/mol; a = 10.007 Å, b = 5.694 Å, c = 32.985 Å, β = 94.8 °
   Al: 4 to 6 O at 1.77–2.00 Å
   Fe: 4 to 6 O at 1.94–2.19 Å
   O: 1 to 4 Al at 1.77–2.00 Å, 0 to 3 Fe at 1.94–2.19 Å

F) Fd-3m, 66.9 Å³ per formula unit, relative energy 0.0 kJ/mol; a = 8.120 Å
   Al: 6 O at 1.91 Å
   Fe: 4 O at 1.97 Å
   O: 3 Al at 1.91 Å, 1 Fe at 1.97 Å